Relaxed crystal structures (computed, machine-learned potential, ±0.05 eV/atom)

### PdTe2
Space group P-3m1 (No. 164), 3 atoms in the conventional cell
Cell: a = 4.017 Å, c = 5.106 Å
Te ×2 at 0.3333 0.6667 0.7684
Pd ×1 at 0.0000 0.0000 0.5000
Volume 71.4 Å³ per formula unit, formation energy −0.368 eV/atom
Same arrangement of atoms: PtO2

### Zr2Al
Space group P6_3/mmc (No. 194), 6 atoms in the conventional cell
Cell: a = 4.884 Å, c = 5.888 Å
Zr ×2 at 0.0000 0.0000 0.0000
Zr ×2 at 0.3333 0.6667 0.7500
Al ×2 at 0.3333 0.6667 0.2500
Volume 60.8 Å³ per formula unit, formation energy −0.374 eV/atom
Same arrangement of atoms: Tb2In, Ti2Ga, Dy2Tl, Pr2In


Relaxed crystal structures (±1.2 kcal/mol per atom)

### BaSrMgTeO6
Space group F-43m (No. 216), 40 atoms in the conventional cell
Cell: a = 7.987 Å
Ba ×4 at 0.7500 0.2500 0.7500; neighbours 12 O at 2.83 Å
Sr ×4 at 0.7500 0.7500 0.7500; neighbours 12 O at 2.83 Å
Mg ×4 at 0.5000 0.5000 0.5000; neighbours 6 O at 2.08 Å
Te ×4 at 0.5000 0.0000 0.5000; neighbours 6 O at 1.91 Å
O ×24 at 0.5000 0.0000 0.7396; neighbours 1 Te at 1.91 Å, 1 Mg at 2.08 Å, 2 Ba at 2.83 Å, 2 Sr at 2.83 Å
Volume 127.4 Å³ per formula unit, formation energy −608 kcal/mol
Same arrangement of atoms: SrCaDySbO6, BaSrPrSbO6, NaTbEuWO6, SrSmHfTiO6

---

### SrH2Br2O7
Space group C2/c (No. 15), 48 atoms in the conventional cell
Cell: a = 12.617 Å, b = 7.531 Å, c = 8.829 Å, β = 132.63 °
Sr ×4 at 0.0000 0.6505 0.7500; neighbours 11 O at 2.49–3.06 Å
H ×8 at 0.0334 0.2457 0.8647; neighbours 1 O at 0.97 Å
Br ×8 at 0.1936 0.0264 0.6984; neighbours 3 O at 1.64–1.66 Å
O ×4 at 0.0000 0.3197 0.7500; neighbours 2 H at 0.97 Å, 1 Sr at 2.49 Å
O ×8 at 0.1901 0.9121 0.0151; neighbours 1 Br at 1.65 Å, 2 Sr at 2.74–2.97 Å
O ×8 at 0.0954 0.1583 0.1067; neighbours 1 Br at 1.66 Å, 1 Sr at 2.68 Å
O ×8 at 0.3593 0.0444 0.3788; neighbours 1 Br at 1.64 Å, 2 Sr at 2.58–3.06 Å
Volume 154.3 Å³ per formula unit, formation energy −246 kcal/mol

---

### K2LuSi4O11
Space group P2_1/m (No. 11), 72 atoms in the conventional cell
Cell: a = 11.421 Å, b = 8.514 Å, c = 11.638 Å, β = 112.27 °
K ×2 at 0.4370 0.7500 0.0595; neighbours 10 O at 2.79–3.32 Å
K ×2 at 0.9864 0.7500 0.0298; neighbours 9 O at 2.76–3.31 Å
K ×2 at 0.0942 0.2500 0.5849; neighbours 10 O at 2.74–3.29 Å
K ×2 at 0.4750 0.2500 0.5412; neighbours 9 O at 2.78–3.53 Å
Lu ×4 at 0.2871 0.0044 0.2141; neighbours 6 O at 2.15–2.23 Å
Si ×4 at 0.3926 0.9366 0.7332; neighbours 4 O at 1.58–1.64 Å
Si ×4 at 0.9947 0.9264 0.7439; neighbours 4 O at 1.58–1.64 Å
Si ×4 at 0.2146 0.9280 0.4687; neighbours 4 O at 1.58–1.64 Å
Si ×4 at 0.2535 0.0684 0.8883; neighbours 4 O at 1.57–1.64 Å
O ×2 at 0.2436 0.7500 0.1741; neighbours 2 Lu at 2.23 Å, 2 K at 2.78–2.98 Å
O ×2 at 0.1608 0.7500 0.4683; neighbours 2 Si at 1.63 Å, 1 K at 2.74 Å
O ×2 at 0.0524 0.7500 0.7505; neighbours 2 Si at 1.63 Å
O ×2 at 0.4148 0.7500 0.7205; neighbours 2 Si at 1.62 Å
O ×4 at 0.3538 0.9600 0.8541; neighbours 2 Si at 1.63 Å, 2 K at 2.84–3.32 Å
O ×4 at 0.3137 0.9406 0.4046; neighbours 1 Si at 1.58 Å, 1 Lu at 2.19 Å, 2 K at 2.78–3.26 Å
O ×4 at 0.4870 0.9632 0.2546; neighbours 1 Si at 1.58 Å, 1 Lu at 2.18 Å, 2 K at 2.79–2.89 Å
O ×4 at 0.2544 0.0255 0.0199; neighbours 1 Si at 1.57 Å, 1 Lu at 2.15 Å, 2 K at 3.05–3.22 Å
O ×4 at 0.2699 0.9922 0.6116; neighbours 2 Si at 1.63 Å, 2 K at 2.91–3.53 Å
O ×4 at 0.0883 0.0371 0.4032; neighbours 2 Si at 1.64 Å, 2 K at 2.77–3.25 Å
O ×4 at 0.1125 0.0503 0.7802; neighbours 2 Si at 1.63 Å, 2 K at 2.78–3.31 Å
O ×2 at 0.3340 0.2500 0.2806; neighbours 2 Lu at 2.22 Å, 1 K at 2.84 Å
O ×2 at 0.2949 0.2500 0.8754; neighbours 2 Si at 1.64 Å, 2 K at 2.86–3.29 Å
O ×4 at 0.0862 0.0521 0.1730; neighbours 1 Si at 1.58 Å, 1 Lu at 2.20 Å, 2 K at 2.76–3.04 Å
Volume 261.8 Å³ per formula unit, formation energy −1264 kcal/mol

---

### C3N
Space group Cmc2_1 (No. 36), 16 atoms in the conventional cell
Cell: a = 2.417 Å, b = 4.186 Å, c = 12.712 Å
C ×4 at 0.5000 0.4888 0.7401; neighbours 3 N at 1.40 Å
C ×4 at 0.0000 0.3442 0.0037; neighbours 3 C at 1.40 Å
C ×4 at 0.5000 0.1775 0.0035; neighbours 3 C at 1.40 Å
N ×4 at 0.0000 0.3222 0.7527; neighbours 3 C at 1.40 Å
Volume 32.2 Å³ per formula unit, formation energy 43 kcal/mol

---

### Mg2Sb3O8
Space group P1 (No. 1), 26 atoms in the conventional cell
Cell: a = 6.365 Å, b = 6.385 Å, c = 9.492 Å, α = 91.55 °, β = 90.78 °, γ = 117.74 °
Mg ×1 at 0.6572 0.3265 0.9806; neighbours 6 O at 2.06–2.39 Å
Mg ×1 at 0.3883 0.6784 0.4504; neighbours 5 O at 1.99–2.34 Å
Mg ×1 at 0.6356 0.3356 0.5913; neighbours 4 O at 1.90–2.25 Å
Mg ×1 at 0.3455 0.6947 0.0943; neighbours 5 O at 1.99–2.44 Å
Sb ×1 at 0.6393 0.8282 0.7515; neighbours 6 O at 1.91–2.10 Å
Sb ×1 at 0.9036 0.6686 0.2380; neighbours 3 O at 2.01–2.04 Å
Sb ×1 at 0.1362 0.8135 0.7578; neighbours 6 O at 1.92–2.11 Å
Sb ×1 at 0.8541 0.1666 0.2850; neighbours 5 O at 1.91–2.36 Å
Sb ×1 at 0.3581 0.1769 0.2501; neighbours 6 O at 1.94–2.15 Å
Sb ×1 at 0.1241 0.2961 0.7891; neighbours 3 O at 2.02–2.07 Å
O ×1 at 0.8122 0.6852 0.8545; neighbours 2 Sb at 1.99–2.07 Å, 1 Mg at 2.39 Å
O ×1 at 0.7063 0.8658 0.3693; neighbours 1 Sb at 1.91 Å, 1 Mg at 1.99 Å
O ×1 at 0.2385 0.8196 0.3155; neighbours 2 Sb at 2.01–2.15 Å, 2 Mg at 2.05–2.44 Å
O ×1 at 0.7849 0.1388 0.8530; neighbours 2 Sb at 1.97–2.02 Å, 1 Mg at 2.10 Å
O ×1 at 0.2926 0.1164 0.8628; neighbours 2 Sb at 1.95–2.03 Å, 1 Mg at 2.32 Å
O ×1 at 0.2225 0.3210 0.3801; neighbours 2 Sb at 1.96–2.24 Å, 1 Mg at 2.10 Å
O ×1 at 0.5317 0.0607 0.1233; neighbours 2 Sb at 1.99–2.36 Å, 2 Mg at 2.06–2.08 Å
O ×1 at 0.9940 0.5353 0.6352; neighbours 1 Sb at 1.92 Å, 1 Mg at 2.06 Å
O ×1 at 0.5037 0.5584 0.6233; neighbours 1 Sb at 1.91 Å, 2 Mg at 1.98–2.09 Å
O ×1 at 0.4611 0.4424 0.1163; neighbours 1 Sb at 2.01 Å, 2 Mg at 2.07–2.15 Å
O ×1 at 0.9731 0.9923 0.6600; neighbours 3 Sb at 2.07–2.10 Å
O ×1 at 0.0346 0.9983 0.1592; neighbours 3 Sb at 2.00–2.24 Å
O ×1 at 0.3630 0.7363 0.8752; neighbours 2 Sb at 1.99–2.05 Å, 1 Mg at 2.10 Å
O ×1 at 0.9956 0.5479 0.0640; neighbours 2 Mg at 1.99–2.08 Å, 1 Sb at 2.01 Å
O ×1 at 0.4436 0.9488 0.6370; neighbours 2 Sb at 2.06–2.11 Å, 2 Mg at 2.25–2.34 Å
O ×1 at 0.6006 0.2475 0.3964; neighbours 1 Mg at 1.90 Å, 2 Sb at 1.94–2.19 Å
Volume 170.6 Å³ per formula unit, formation energy −553 kcal/mol

---

### Li4Mn3Cr2NbP6O24
Space group P1 (No. 1), 40 atoms in the conventional cell
Cell: a = 8.312 Å, b = 8.540 Å, c = 8.597 Å, α = 61.04 °, β = 86.66 °, γ = 61.10 °
Li ×1 at 0.2635 0.4928 0.1029; neighbours 4 O at 1.90–2.10 Å
Li ×1 at 0.7368 0.5320 0.8874; neighbours 4 O at 1.91–2.08 Å
Li ×1 at 0.8255 0.7997 0.2953; neighbours 4 O at 1.98–2.21 Å
Li ×1 at 0.8195 0.1339 0.5747; neighbours 5 O at 1.88–2.43 Å
Mn ×1 at 0.4550 0.7147 0.1490; neighbours 6 O at 2.08–2.34 Å
Mn ×1 at 0.0347 0.3361 0.3315; neighbours 5 O at 2.04–2.24 Å
Mn ×1 at 0.9774 0.6653 0.6735; neighbours 5 O at 2.07–2.28 Å
Nb ×1 at 0.5432 0.2816 0.8591; neighbours 6 O at 1.90–2.25 Å
Cr ×1 at 0.0052 0.9977 0.9958; neighbours 4 O at 1.99–2.19 Å
Cr ×1 at 0.4971 0.0006 0.5023; neighbours 5 O at 2.00–2.55 Å
P ×1 at 0.2759 0.4550 0.4592; neighbours 4 O at 1.51–1.55 Å
P ×1 at 0.6914 0.5547 0.5359; neighbours 4 O at 1.48–1.58 Å
P ×1 at 0.7966 0.7973 0.9661; neighbours 4 O at 1.52–1.60 Å
P ×1 at 0.7428 0.2263 0.2276; neighbours 4 O at 1.50–1.61 Å
P ×1 at 0.2424 0.7875 0.7587; neighbours 4 O at 1.50–1.57 Å
P ×1 at 0.2079 0.1998 0.0466; neighbours 4 O at 1.52–1.57 Å
O ×1 at 0.9333 0.1756 0.2990; neighbours 1 P at 1.50 Å, 1 Mn at 2.04 Å, 1 Li at 2.43 Å
O ×1 at 0.8548 0.3872 0.5096; neighbours 1 P at 1.53 Å, 1 Li at 2.12 Å, 1 Mn at 2.13 Å
O ×1 at 0.2220 0.8465 0.9058; neighbours 1 P at 1.55 Å, 1 Cr at 2.02 Å, 1 Mn at 2.34 Å
O ×1 at 0.9959 0.6288 0.0839; neighbours 1 P at 1.52 Å, 1 Li at 1.92 Å, 1 Mn at 2.24 Å
O ×1 at 0.3353 0.5434 0.8638; neighbours 1 P at 1.57 Å, 1 Li at 2.00 Å, 1 Nb at 2.08 Å
O ×1 at 0.3623 0.8529 0.6375; neighbours 1 P at 1.50 Å, 1 Cr at 2.00 Å
O ×1 at 0.2036 0.0022 0.1085; neighbours 1 P at 1.52 Å, 1 Cr at 1.99 Å, 1 Mn at 2.19 Å
O ×1 at 0.2557 0.2196 0.2017; neighbours 1 P at 1.52 Å, 1 Li at 2.10 Å, 1 Mn at 2.16 Å, 1 Cr at 2.55 Å
O ×1 at 0.5103 0.6690 0.4048; neighbours 1 P at 1.48 Å, 1 Mn at 2.08 Å
O ×1 at 0.2716 0.2622 0.4911; neighbours 1 P at 1.55 Å, 1 Cr at 2.07 Å, 1 Mn at 2.11 Å
O ×1 at 0.6832 0.4326 0.7427; neighbours 1 P at 1.58 Å, 1 Li at 1.98 Å, 1 Nb at 2.02 Å
O ×1 at 0.6677 0.7974 0.0985; neighbours 1 P at 1.52 Å, 1 Mn at 2.15 Å, 1 Li at 2.21 Å
O ×1 at 0.3770 0.1815 0.9499; neighbours 1 P at 1.57 Å, 1 Nb at 1.90 Å
O ×1 at 0.3135 0.5545 0.2722; neighbours 1 P at 1.51 Å, 1 Li at 1.90 Å, 1 Mn at 2.09 Å
O ×1 at 0.7311 0.7225 0.5217; neighbours 1 P at 1.57 Å, 1 Li at 1.98 Å, 1 Cr at 2.15 Å, 1 Mn at 2.21 Å
O ×1 at 0.4386 0.3657 0.6118; neighbours 1 P at 1.54 Å, 1 Nb at 1.98 Å
O ×1 at 0.7421 0.7797 0.8119; neighbours 1 P at 1.52 Å, 1 Li at 1.91 Å, 1 Mn at 2.28 Å
O ×1 at 0.7874 0.0164 0.8676; neighbours 1 P at 1.60 Å, 1 Cr at 2.07 Å, 1 Nb at 2.16 Å, 1 Li at 2.27 Å
O ×1 at 0.6616 0.1322 0.3887; neighbours 1 P at 1.54 Å, 1 Cr at 2.09 Å, 1 Li at 2.14 Å
O ×1 at 0.6174 0.4616 0.0947; neighbours 1 P at 1.52 Å, 1 Li at 1.96 Å, 1 Mn at 2.19 Å
O ×1 at 0.0259 0.3884 0.9061; neighbours 1 P at 1.52 Å, 1 Li at 2.08 Å, 1 Mn at 2.08 Å
O ×1 at 0.7647 0.1195 0.1104; neighbours 1 P at 1.61 Å, 1 Li at 2.19 Å, 1 Cr at 2.19 Å, 1 Nb at 2.25 Å
O ×1 at 0.0852 0.6113 0.4684; neighbours 1 P at 1.53 Å, 1 Li at 2.04 Å, 1 Mn at 2.08 Å
O ×1 at 0.0448 0.8739 0.6613; neighbours 1 P at 1.53 Å, 1 Li at 1.88 Å, 1 Mn at 2.07 Å
Volume 455.0 Å³ per formula unit, formation energy −2276 kcal/mol